## Relaxed crystal structures (computed, from a machine-learned potential, ±0.03 eV per atom)

NaSrNdFeO6
Space group F-43m (No. 216), 40 atoms in the conventional cell
Cell: a = 8.004 Å
Na ×4 at 0.0000 0.0000 0.5000; neighbours 12 O at 2.83 Å
Sr ×4 at 0.5000 0.0000 0.5000; neighbours 12 O at 2.83 Å
Nd ×4 at 0.2500 0.7500 0.7500; neighbours 6 O at 2.16 Å
Fe ×4 at 0.7500 0.2500 0.2500; neighbours 6 O at 1.84 Å
O ×24 at 0.9804 0.2500 0.2500; neighbours 1 Fe at 1.84 Å, 1 Nd at 2.16 Å, 2 Sr at 2.83 Å, 2 Na at 2.83 Å
Volume 128.2 Å³ per formula unit, formation energy -21.59 eV per formula unit

---

Na2NiFe2P3O12
Space group Cc (No. 9), 80 atoms in the conventional cell
Cell: a = 11.583 Å, b = 12.468 Å, c = 6.454 Å, β = 113.98 °
Na ×4 at 0.0048 0.0007 0.7586; neighbours 6 O at 2.34–2.66 Å
Na ×4 at 0.4892 0.9986 0.0017; neighbours 8 O at 2.28–2.98 Å
Fe ×4 at 0.2161 0.1578 0.6280; neighbours 6 O at 1.97–2.24 Å
Fe ×4 at 0.7863 0.8403 0.3777; neighbours 6 O at 1.91–2.05 Å
Ni ×4 at 0.4996 0.7701 0.7466; neighbours 6 O at 2.06–2.15 Å
P ×4 at 0.5013 0.2032 0.7488; neighbours 4 O at 1.52–1.55 Å
P ×4 at 0.7672 0.8920 0.8801; neighbours 4 O at 1.52–1.56 Å
P ×4 at 0.2305 0.1150 0.1177; neighbours 4 O at 1.53–1.55 Å
O ×4 at 0.3970 0.1252 0.7302; neighbours 1 P at 1.52 Å, 1 Fe at 1.97 Å, 2 Na at 2.28–2.64 Å
O ×4 at 0.6089 0.8704 0.2565; neighbours 1 P at 1.53 Å, 1 Fe at 1.91 Å, 2 Na at 2.31–2.98 Å
O ×4 at 0.6276 0.8984 0.8299; neighbours 1 P at 1.52 Å, 1 Ni at 2.10 Å, 2 Na at 2.44–2.61 Å
O ×4 at 0.3692 0.1068 0.1565; neighbours 1 P at 1.53 Å, 1 Ni at 2.06 Å, 2 Na at 2.42–2.47 Å
O ×4 at 0.4618 0.2754 0.5345; neighbours 1 P at 1.55 Å, 1 Fe at 2.03 Å, 1 Ni at 2.15 Å
O ×4 at 0.5384 0.7280 0.4645; neighbours 1 P at 1.54 Å, 1 Fe at 2.09 Å, 1 Ni at 2.11 Å
O ×4 at 0.7863 0.8274 0.6928; neighbours 1 P at 1.54 Å, 2 Fe at 2.04–2.24 Å
O ×4 at 0.2222 0.1863 0.3072; neighbours 1 P at 1.55 Å, 2 Fe at 2.04–2.13 Å
O ×4 at 0.8309 0.0030 0.8990; neighbours 1 P at 1.55 Å, 1 Fe at 2.01 Å, 2 Na at 2.38–2.52 Å
O ×4 at 0.1695 0.0064 0.1215; neighbours 1 P at 1.53 Å, 1 Fe at 2.11 Å, 2 Na at 2.34–2.41 Å
O ×4 at 0.6509 0.6665 0.8839; neighbours 1 P at 1.55 Å, 1 Ni at 2.06 Å, 1 Fe at 2.08 Å, 1 Na at 2.58 Å
O ×4 at 0.3423 0.3371 0.1145; neighbours 1 P at 1.56 Å, 1 Fe at 2.05 Å, 1 Ni at 2.14 Å, 1 Na at 2.66 Å
Volume 212.9 Å³ per formula unit, formation energy -45.77 eV per formula unit